# Polymorphs of Zr3Sb (computed, ±7 meV/atom)

a) I-4, 90.6 Å³ per formula unit, energy above the lowest 0 meV/atom; a = 11.312 Å, c = 5.665 Å
   Zr (0.419, 0.394, 0.214): 2 Sb at 2.90–3.04 Å, 12 Zr at 3.02–3.88 Å
   Zr (0.475, 0.858, 0.026): 4 Sb at 2.92–2.95 Å, 11 Zr at 3.16–4.17 Å
   Zr (0.684, 0.716, 0.761): 3 Sb at 2.88–3.06 Å, 11 Zr at 3.08–4.17 Å
   Sb (0.464, 0.790, 0.529): 9 Zr at 2.88–3.06 Å
b) Cmcm, 86.1 Å³ per formula unit, energy above the lowest 94 meV/atom; a = 6.622 Å, b = 10.206 Å, c = 5.097 Å
   Zr (0.000, 0.132, 0.750): 10 Zr at 2.97–3.71 Å, 4 Sb at 3.28–3.33 Å
   Zr (0.231, 0.399, 0.750): 10 Zr at 2.97–3.97 Å, 4 Sb at 2.98–3.12 Å
   Sb (0.000, 0.335, 0.250): 12 Zr at 2.98–3.33 Å


# Polymorphs of Zr4Ni2Al (±1.1 kcal/mol)

1) R3m, 127.2 Å³ per formula unit, energy above the lowest 0.0 kcal/mol; a = 8.772 Å, c = 22.907 Å
   Zr: 3 to 6 Ni at 2.52–3.43 Å, 0 to 2 Al at 2.81–3.10 Å, 8 to 10 Zr at 3.03–3.71 Å
   Al: 3 Ni at 2.56–2.65 Å, 3 Al at 2.77–3.01 Å, 6 Zr at 2.81–3.10 Å
   Ni: 0 to 3 Ni at 2.38 Å, 8 to 9 Zr at 2.52–3.43 Å, 0 to 3 Al at 2.56–2.65 Å
2) R3m, 127.1 Å³ per formula unit, energy above the lowest 3.3 kcal/mol; a = 8.822 Å, c = 22.632 Å
   Zr: 3 to 6 Ni at 2.44–3.42 Å, 0 to 2 Al at 2.67–3.09 Å, 8 to 10 Zr at 3.04–4.21 Å
   Al: 3 Ni at 2.53–2.68 Å, 6 Zr at 2.67–3.09 Å, 0 to 2 Al at 2.82 Å
   Ni: 8 to 9 Zr at 2.44–3.42 Å, 0 to 3 Ni at 2.50–2.62 Å, 0 to 3 Al at 2.53–2.68 Å